Relaxed crystal structure (computed, ±0.03 eV/atom)

BaMg14YO16
Space group Pm (No. 6), 32 atoms in the conventional cell
Cell: a = 9.438 Å, b = 4.176 Å, c = 9.795 Å, β = 96.82 °
Ba ×1; neighbours 5 O at 2.54–2.98 Å
Y ×1; neighbours 5 O at 2.14–2.20 Å
Mg ×1; neighbours 5 O at 1.96–2.13 Å
Mg ×1; neighbours 5 O at 2.03–2.18 Å
Mg ×1; neighbours 4 O at 1.97–2.15 Å
Mg ×1; neighbours 5 O at 1.93–2.09 Å
Mg ×1; neighbours 5 O at 2.00–2.28 Å
Mg ×1; neighbours 5 O at 2.00–2.14 Å
Mg ×1; neighbours 5 O at 1.97–2.09 Å
Mg ×1; neighbours 5 O at 2.02–2.09 Å
Mg ×1; neighbours 6 O at 2.02–2.23 Å
Mg ×1; neighbours 5 O at 1.98–2.20 Å
Mg ×1; neighbours 5 O at 1.96–2.09 Å
Mg ×1; neighbours 5 O at 1.98–2.09 Å
Mg ×1; neighbours 5 O at 1.99–2.11 Å
Mg ×1; neighbours 5 O at 1.96–2.09 Å
O ×1; neighbours 4 Mg at 1.96–2.18 Å, 1 Y at 2.16 Å
O ×1; neighbours 5 Mg at 2.02–2.09 Å
O ×1; neighbours 5 Mg at 1.99–2.10 Å
O ×1; neighbours 4 Mg at 1.96–2.10 Å, 1 Ba at 2.57 Å
O ×1; neighbours 5 Mg at 2.01–2.09 Å
O ×1; neighbours 5 Mg at 2.00–2.12 Å
O ×1; neighbours 5 Mg at 1.97–2.23 Å
O ×1; neighbours 5 Mg at 1.93–2.09 Å
O ×1; neighbours 2 Mg at 1.99–2.04 Å, 2 Y at 2.14 Å
O ×1; neighbours 5 Mg at 2.02–2.20 Å
O ×1; neighbours 6 Mg at 1.97–2.28 Å
O ×1; neighbours 3 Mg at 2.00–2.21 Å, 2 Ba at 2.54 Å
O ×1; neighbours 4 Mg at 2.11–2.15 Å, 1 Y at 2.20 Å
O ×1; neighbours 4 Mg at 2.01–2.09 Å, 1 Y at 2.20 Å
O ×1; neighbours 4 Mg at 1.99–2.10 Å, 1 Ba at 2.98 Å
O ×1; neighbours 4 Mg at 1.98–2.10 Å, 1 Ba at 2.75 Å
Volume 383.3 Å³ per formula unit, formation energy -2.946 eV/atom